Crystal structures (calculated, ±0.7 kcal/mol per atom)

### Sr2CoSbO6
Space group C2/m (No. 12), 20 atoms in the conventional cell
Cell: a = 7.657 Å, b = 8.070 Å, c = 5.487 Å, β = 133.80 °
Sr ×4 at 0.0000 0.2504 0.5000; neighbours 12 O at 2.59–3.05 Å
Co ×2 at 0.0000 0.5000 0.0000; neighbours 6 O at 1.89–2.08 Å
Sb ×2 at 0.0000 0.0000 0.0000; neighbours 6 O at 1.95–1.99 Å
O ×4 at 0.7947 0.5000 0.0761; neighbours 1 Co at 1.89 Å, 1 Sb at 1.99 Å, 4 Sr at 2.62–3.05 Å
O ×4 at 0.2957 0.5000 0.5127; neighbours 1 Sb at 1.95 Å, 1 Co at 2.06 Å, 4 Sr at 2.59–3.00 Å
O ×4 at 0.0000 0.2429 0.0000; neighbours 1 Sb at 1.96 Å, 1 Co at 2.08 Å, 4 Sr at 2.74–2.77 Å
Volume 122.4 Å³ per formula unit, formation energy -529 kcal/mol

---

### Sr2CoSbO6
Space group I4/mmm (No. 139), 20 atoms in the conventional cell
Cell: a = 5.648 Å, c = 7.698 Å
Sr ×4 at 0.5000 0.0000 0.2500; neighbours 12 O at 2.77–2.82 Å
Co ×2 at 0.5000 0.5000 0.0000; neighbours 6 O at 1.87–2.05 Å
Sb ×2 at 0.5000 0.5000 0.5000; neighbours 6 O at 1.95–1.98 Å
O ×8 at 0.2438 0.7562 0.0000; neighbours 1 Sb at 1.95 Å, 1 Co at 2.05 Å, 4 Sr at 2.77 Å
O ×4 at 0.0000 0.0000 0.2567; neighbours 1 Co at 1.87 Å, 1 Sb at 1.98 Å, 4 Sr at 2.82 Å
Volume 122.8 Å³ per formula unit, formation energy -527 kcal/mol

---

### Sr3CoSb2O9
Space group Immm (No. 71), 60 atoms in the conventional cell
Cell: a = 5.624 Å, b = 7.971 Å, c = 16.913 Å
Sr ×8 at 0.0000 0.7584 0.8271; neighbours 12 O at 2.74–2.94 Å
Sr ×4 at 0.0000 0.7313 0.5000; neighbours 12 O at 2.71–2.91 Å
Co ×4 at 0.5000 0.0000 0.8333; neighbours 6 O at 2.05–2.07 Å
Sb ×2 at 0.5000 0.5000 0.5000; neighbours 6 O at 1.92–2.04 Å
Sb ×4 at 0.5000 0.5000 0.8336; neighbours 6 O at 1.92–2.03 Å
Sb ×2 at 0.0000 0.5000 0.0000; neighbours 6 O at 1.95 Å
O ×4 at 0.5000 0.2445 0.5000; neighbours 2 Sb at 1.95–2.04 Å, 4 Sr at 2.82–2.93 Å
O ×8 at 0.5000 0.2597 0.8393; neighbours 1 Sb at 1.92 Å, 1 Co at 2.07 Å, 4 Sr at 2.73–2.82 Å
O ×8 at 0.2421 0.0000 0.9198; neighbours 1 Sb at 1.92 Å, 1 Co at 2.06 Å, 4 Sr at 2.71–2.83 Å
O ×8 at 0.7472 0.5000 0.7539; neighbours 1 Sb at 1.94 Å, 1 Co at 2.05 Å, 4 Sr at 2.74–2.79 Å
O ×8 at 0.2524 0.0000 0.5804; neighbours 2 Sb at 1.95–2.03 Å, 4 Sr at 2.91–2.94 Å
Volume 189.6 Å³ per formula unit, formation energy -823 kcal/mol

---

### Zn3Co4Sb2O12
Space group P-1 (No. 2), 42 atoms in the conventional cell
Cell: a = 6.129 Å, b = 8.527 Å, c = 10.328 Å, α = 113.46 °, β = 106.01 °, γ = 92.15 °
Zn ×2 at 0.8849 0.7989 0.8216; neighbours 4 O at 1.92–2.14 Å
Zn ×2 at 0.5583 0.4571 0.1661; neighbours 4 O at 1.93–2.09 Å
Zn ×2 at 0.2263 0.1375 0.4961; neighbours 4 O at 1.92–2.04 Å
Co ×2 at 0.6672 0.1692 0.3324; neighbours 6 O at 2.00–2.20 Å
Co ×2 at 0.8286 0.3249 0.6544; neighbours 6 O at 1.97–2.22 Å
Co ×1 at 0.5000 0.0000 0.0000; neighbours 6 O at 2.00–2.16 Å
Co ×2 at 0.6584 0.1552 0.8266; neighbours 6 O at 1.97–2.21 Å
Co ×1 at 0.0000 0.5000 0.5000; neighbours 6 O at 2.02–2.14 Å
Sb ×1 at 0.0000 0.5000 0.0000; neighbours 6 O at 1.95–2.02 Å
Sb ×2 at 0.1664 0.1587 0.8275; neighbours 6 O at 1.94–2.09 Å
Sb ×1 at 0.5000 0.5000 0.5000; neighbours 6 O at 1.98 Å
O ×2 at 0.4702 0.2422 0.9806; neighbours 1 Sb at 1.96 Å, 1 Zn at 1.97 Å, 2 Co at 2.13–2.16 Å
O ×2 at 0.1436 0.9031 0.3160; neighbours 1 Sb at 1.96 Å, 1 Zn at 2.04 Å, 2 Co at 2.08 Å
O ×2 at 0.8077 0.5688 0.6530; neighbours 1 Zn at 1.97 Å, 1 Sb at 1.98 Å, 2 Co at 2.09–2.14 Å
O ×2 at 0.3237 0.0938 0.6789; neighbours 1 Sb at 1.94 Å, 1 Zn at 2.00 Å, 2 Co at 2.09–2.20 Å
O ×2 at 0.9924 0.7393 0.0096; neighbours 2 Sb at 2.01–2.08 Å, 1 Zn at 2.14 Å, 1 Co at 2.21 Å
O ×2 at 0.6587 0.4244 0.3468; neighbours 1 Zn at 1.93 Å, 1 Sb at 1.99 Å, 2 Co at 2.13 Å
O ×2 at 0.6359 0.9276 0.8339; neighbours 1 Zn at 1.92 Å, 3 Co at 1.97–2.02 Å
O ×2 at 0.2948 0.5907 0.1579; neighbours 1 Sb at 1.95 Å, 1 Zn at 2.01 Å, 2 Co at 2.11–2.14 Å
O ×2 at 0.9707 0.2605 0.4948; neighbours 1 Zn at 1.92 Å, 3 Co at 1.97–2.02 Å
O ×2 at 0.1669 0.9362 0.8376; neighbours 1 Sb at 1.94 Å, 1 Zn at 1.98 Å, 2 Co at 2.14–2.17 Å
O ×2 at 0.8441 0.5902 0.1575; neighbours 2 Sb at 2.02–2.09 Å, 1 Zn at 2.09 Å, 1 Co at 2.22 Å
O ×2 at 0.5031 0.2664 0.4976; neighbours 1 Zn at 1.98 Å, 1 Sb at 1.98 Å, 2 Co at 2.09–2.12 Å
Volume 234.6 Å³ per formula unit, formation energy -773 kcal/mol

---

### ZnCoSb2O7
Space group P2_1/c (No. 14), 88 atoms in the conventional cell
Cell: a = 6.910 Å, b = 14.286 Å, c = 12.085 Å, β = 110.76 °
Zn ×4 at 0.5359 0.5100 0.7930; neighbours 5 O at 1.98–2.11 Å
Zn ×4 at 0.8455 0.9069 0.9112; neighbours 4 O at 1.92–2.08 Å
Co ×4 at 0.1426 0.6436 0.1008; neighbours 5 O at 1.99–2.07 Å
Co ×4 at 0.5135 0.7699 0.2864; neighbours 5 O at 1.91–2.43 Å
Sb ×4 at 0.4331 0.8922 0.0166; neighbours 5 O at 1.84–2.14 Å
Sb ×4 at 0.9214 0.0423 0.6796; neighbours 5 O at 1.89–2.03 Å
Sb ×4 at 0.0188 0.7534 0.7957; neighbours 6 O at 1.89–2.25 Å
Sb ×4 at 0.3948 0.1425 0.4575; neighbours 5 O at 1.87–2.02 Å
O ×4 at 0.3693 0.0369 0.0340; neighbours 2 Sb at 1.96–2.14 Å, 1 Zn at 2.00 Å
O ×4 at 0.5402 0.7758 0.9849; neighbours 2 Sb at 1.91–2.02 Å, 1 Co at 2.43 Å
O ×4 at 0.5024 0.8787 0.1777; neighbours 1 Sb at 1.84 Å, 1 Co at 2.02 Å, 1 Zn at 2.07 Å
O ×4 at 0.1194 0.3196 0.8636; neighbours 2 Sb at 1.92–2.05 Å, 1 Co at 2.07 Å
O ×4 at 0.5150 0.3803 0.1212; neighbours 1 Sb at 1.88 Å, 1 Zn at 1.98 Å, 1 Co at 1.98 Å
O ×4 at 0.5401 0.3715 0.8541; neighbours 1 Sb at 1.87 Å, 1 Co at 2.07 Å, 1 Zn at 2.11 Å
O ×4 at 0.8358 0.4812 0.8210; neighbours 1 Sb at 1.89 Å, 1 Co at 2.00 Å, 1 Zn at 2.02 Å
O ×4 at 0.2119 0.4912 0.7206; neighbours 1 Sb at 1.90 Å, 2 Zn at 1.92–2.11 Å
O ×4 at 0.2721 0.4824 0.9584; neighbours 2 Sb at 1.93–1.98 Å
O ×4 at 0.9473 0.8617 0.2041; neighbours 2 Sb at 1.94 Å
O ×4 at 0.2475 0.7146 0.2520; neighbours 1 Sb at 1.89 Å, 2 Co at 1.91–1.99 Å
O ×4 at 0.1455 0.6321 0.4293; neighbours 2 Sb at 1.92–2.25 Å, 1 Zn at 2.08 Å
O ×4 at 0.7931 0.7177 0.3446; neighbours 1 Sb at 1.90 Å, 1 Zn at 1.93 Å, 1 Co at 1.95 Å
O ×4 at 0.1180 0.8436 0.4262; neighbours 2 Sb at 2.03 Å, 1 Co at 2.06 Å
Volume 139.4 Å³ per formula unit, formation energy -368 kcal/mol

---

### CoScO3
Space group Amm2 (No. 38), 10 atoms in the conventional cell
Cell: a = 3.253 Å, b = 3.982 Å, c = 9.760 Å
Sc ×2 at 0.5000 0.0000 0.3524; neighbours 6 O at 2.09–2.13 Å
Co ×2 at 0.0000 0.5000 0.5310; neighbours 5 O at 1.77–2.04 Å
O ×2 at 0.0000 0.5000 0.7122; neighbours 1 Co at 1.77 Å, 2 Sc at 2.13 Å
O ×2 at 0.0000 0.0000 0.4865; neighbours 2 Co at 2.04 Å, 2 Sc at 2.09 Å
O ×2 at 0.5000 0.5000 0.4174; neighbours 2 Co at 1.97 Å, 2 Sc at 2.09 Å
Volume 63.2 Å³ per formula unit, formation energy -284 kcal/mol

---

### CoScO3
Space group Pnma (No. 62), 20 atoms in the conventional cell
Cell: a = 5.269 Å, b = 7.113 Å, c = 4.894 Å
Sc ×4 at 0.9180 0.7500 0.0278; neighbours 8 O at 2.07–2.53 Å
Co ×4 at 0.5000 0.5000 0.0000; neighbours 6 O at 1.91 Å
O ×4 at 0.4502 0.2500 0.1304; neighbours 2 Co at 1.91 Å, 2 Sc at 2.07–2.09 Å
O ×8 at 0.1918 0.5641 0.1832; neighbours 2 Co at 1.91 Å, 3 Sc at 2.10–2.53 Å
Volume 45.9 Å³ per formula unit, formation energy -301 kcal/mol

### CoSeO5
Space group P2_1/c (No. 14), 28 atoms in the conventional cell
Cell: a = 6.605 Å, b = 8.530 Å, c = 8.716 Å, β = 131.28 °
Co ×4 at 0.1906 0.8557 0.0455; neighbours 6 O at 1.68–2.20 Å
Se ×4 at 0.2059 0.3752 0.3103; neighbours 3 O at 1.68–1.75 Å
O ×4 at 0.4659 0.8326 0.0070; neighbours 1 Se at 1.68 Å, 1 Co at 2.06 Å
O ×4 at 0.1447 0.4226 0.4715; neighbours 1 Se at 1.75 Å, 2 Co at 1.96–2.20 Å
O ×4 at 0.0707 0.1912 0.2381; neighbours 1 Se at 1.71 Å, 1 Co at 1.90 Å
O ×4 at 0.4224 0.9061 0.2977; neighbours 1 Co at 1.71 Å
O ×4 at 0.2204 0.6690 0.1202; neighbours 1 Co at 1.68 Å
Volume 92.3 Å³ per formula unit, formation energy -62 kcal/mol

### CoSeO3
Space group Pnma (No. 62), 20 atoms in the conventional cell
Cell: a = 5.912 Å, b = 7.554 Å, c = 4.996 Å
Co ×4 at 0.5000 0.0000 0.5000; neighbours 6 O at 2.08–2.19 Å
Se ×4 at 0.4780 0.2500 0.0183; neighbours 3 O at 1.71 Å
O ×8 at 0.3175 0.0769 0.1361; neighbours 1 Se at 1.72 Å, 2 Co at 2.08–2.19 Å
O ×4 at 0.9295 0.2500 0.8200; neighbours 1 Se at 1.71 Å, 2 Co at 2.13 Å
Volume 55.8 Å³ per formula unit, formation energy -130 kcal/mol

### CoSeO4
Space group Cmcm (No. 63), 24 atoms in the conventional cell
Cell: a = 5.426 Å, b = 8.086 Å, c = 6.522 Å
Co ×4 at 0.5000 0.5000 0.5000; neighbours 6 O at 2.01–2.14 Å
Se ×4 at 0.5000 0.8531 0.7500; neighbours 4 O at 1.62–1.66 Å
O ×8 at 0.5000 0.7470 0.9608; neighbours 1 Se at 1.62 Å, 1 Co at 2.01 Å
O ×8 at 0.2527 0.0264 0.2500; neighbours 1 Se at 1.66 Å, 2 Co at 2.14 Å
Volume 71.5 Å³ per formula unit, formation energy -143 kcal/mol